Li4NiFe3O8 polymorphs (computed, ±7 meV/atom)

a) P1, 173.4 Å³ per formula unit, relative energy 52 meV/atom; a = 5.003 Å, b = 5.453 Å, c = 6.353 Å, α = 90.0 °, β = 90.0 °, γ = 90.0 °
   Li: 4 O at 1.95–1.99 Å
   Fe: 4 O at 1.86 Å
   Ni: 4 O at 1.84 Å
   O: 0 to 1 Ni at 1.84 Å, 1 to 2 Fe at 1.86 Å, 2 Li at 1.95–1.99 Å
b) C2/m, 140.5 Å³ per formula unit, relative energy 0 meV/atom; a = 10.168 Å, b = 5.774 Å, c = 5.822 Å, β = 124.7 °
   Li: 6 O at 2.05–2.18 Å
   Fe: 6 O at 1.99–2.04 Å
   Ni: 6 O at 1.92–2.13 Å
   O: 0 to 1 Ni at 1.92–2.13 Å, 2 to 3 Fe at 1.99–2.04 Å, 3 Li at 2.05–2.18 Å